Be2AX, space group Fm-3m: lattice parameter a in Å (calculated, ±0.7%)

A \ X,Ir,Pt,Au
Ru,5.54,5.57,
Rh,,5.55,5.64
Pd,5.56,5.61,5.72

---

Relaxed crystal structures (±0.05 eV/atom)

BeY2Pb
Space group Amm2 (No. 38), 8 atoms in the conventional cell
Cell: a = 3.447 Å, b = 8.062 Å, c = 6.760 Å
Y ×4 at 0.5000 0.2202 0.3721; neighbours 4 Pb at 3.13–3.21 Å, 4 Be at 3.16 Å, 6 Y at 3.41–4.51 Å
Be ×2 at 0.0000 0.5000 0.5802; neighbours 1 Pb at 2.74 Å, 8 Y at 3.16 Å
Pb ×2 at 0.0000 0.0000 0.6755; neighbours 1 Be at 2.74 Å, 8 Y at 3.13–3.21 Å, 2 Pb at 3.45 Å
Volume 93.9 Å³ per formula unit, formation energy -0.217 eV/atom

BePd
Space group Pm-3m (No. 221), 2 atoms in the conventional cell
Cell: a = 2.796 Å
Be ×1 at 0.0000 0.0000 0.0000; neighbours 8 Pd at 2.42 Å
Pd ×1 at 0.5000 0.5000 0.5000; neighbours 8 Be at 2.42 Å, 6 Pd at 2.80 Å
Volume 21.9 Å³ per formula unit, formation energy -0.632 eV/atom

BePd3
Space group Cmcm (No. 63), 16 atoms in the conventional cell
Cell: a = 2.841 Å, b = 9.537 Å, c = 7.521 Å
Be ×4 at 0.5000 0.2471 0.2500; neighbours 8 Pd at 2.27–2.59 Å
Pd ×4 at 0.0000 0.4333 0.2500; neighbours 2 Be at 2.27 Å, 12 Pd at 2.79–3.17 Å
Pd ×8 at 0.0000 0.1359 0.4393; neighbours 3 Be at 2.27–2.59 Å, 11 Pd at 2.75–3.17 Å
Volume 50.9 Å³ per formula unit, formation energy -0.402 eV/atom

BePd2
Space group I4/mmm (No. 139), 6 atoms in the conventional cell
Cell: a = 2.737 Å, c = 9.690 Å
Be ×2 at 0.0000 0.0000 0.0000; neighbours 8 Pd at 2.39 Å
Pd ×4 at 0.0000 0.0000 0.3559; neighbours 4 Be at 2.39 Å, 9 Pd at 2.74–2.82 Å
Volume 36.3 Å³ per formula unit, formation energy -0.530 eV/atom

---

Be2RuCu
Space group Fm-3m (No. 225), 16 atoms in the conventional cell
Cell: a = 5.426 Å
Be ×8 at 0.7500 0.7500 0.2500; neighbours 4 Cu at 2.35 Å, 4 Ru at 2.35 Å
Cu ×4 at 0.0000 0.0000 0.0000; neighbours 8 Be at 2.35 Å, 6 Ru at 2.71 Å
Ru ×4 at 0.5000 0.5000 0.5000; neighbours 8 Be at 2.35 Å, 6 Cu at 2.71 Å
Volume 39.9 Å³ per formula unit, formation energy -0.207 eV/atom
Same arrangement of atoms: CeNdZn2, Mg2LaNd, LaYZn2, PaAuTe2

---

BeTiCu2
Space group Fm-3m (No. 225), 16 atoms in the conventional cell
Cell: a = 5.787 Å
Ti ×4 at 0.5000 0.0000 0.0000; neighbours 8 Cu at 2.51 Å, 6 Be at 2.89 Å
Be ×4 at 0.5000 0.5000 0.0000; neighbours 8 Cu at 2.51 Å, 6 Ti at 2.89 Å
Cu ×8 at 0.7500 0.2500 0.7500; neighbours 4 Be at 2.51 Å, 4 Ti at 2.51 Å, 6 Cu at 2.89 Å
Volume 48.4 Å³ per formula unit, formation energy -0.060 eV/atom
Same arrangement of atoms: Pd2AgCd, Sc2TcRh, MgVRu2, CsRb2Sb

---

Be15Ti6Cu8
Space group Fm-3m (No. 225), 116 atoms in the conventional cell
Cell: a = 10.731 Å
Ti ×24 at 0.8037 0.0000 0.0000; neighbours 8 Be at 2.64–2.74 Å, 4 Cu at 2.69 Å, 4 Ti at 2.98 Å
Be ×32 at 0.8269 0.3269 0.3269; neighbours 6 Be at 2.19–2.33 Å, 3 Cu at 2.33 Å, 3 Ti at 2.64 Å
Be ×24 at 0.5000 0.2500 0.2500; neighbours 4 Be at 2.19 Å, 4 Cu at 2.34 Å, 4 Ti at 2.74 Å
Be ×4 at 0.0000 0.5000 0.0000; neighbours 8 Cu at 2.27 Å
Cu ×32 at 0.6219 0.1219 0.1219; neighbours 7 Be at 2.27–2.34 Å, 3 Cu at 2.62 Å, 3 Ti at 2.69 Å
Volume 309.0 Å³ per formula unit, formation energy -0.202 eV/atom
Same arrangement of atoms: Be15Nb6Cu8

---

BeYCu4
Space group P-6m2 (No. 187), 6 atoms in the conventional cell
Cell: a = 5.050 Å, c = 3.854 Å
Y ×1 at 0.0000 0.0000 0.0000; neighbours 15 Cu at 2.92–3.18 Å, 3 Be at 2.92 Å, 2 Y at 3.85 Å
Be ×1 at 0.3333 0.6667 0.0000; neighbours 6 Cu at 2.39 Å, 3 Y at 2.92 Å
Cu ×1 at 0.6667 0.3333 0.0000; neighbours 6 Cu at 2.44 Å, 3 Y at 2.92 Å
Cu ×3 at 0.0089 0.5044 0.5000; neighbours 2 Be at 2.39 Å, 6 Cu at 2.44–2.59 Å, 4 Y at 3.18 Å
Volume 85.1 Å³ per formula unit, formation energy -0.134 eV/atom

---

BeDyNF6
Space group P2_1/m (No. 11), 18 atoms in the conventional cell
Cell: a = 6.834 Å, b = 5.845 Å, c = 7.556 Å, β = 116.82 °
Dy ×2 at 0.3800 0.2500 0.7601; neighbours 6 F at 2.18 Å
Be ×2 at 0.7912 0.2500 0.5833; neighbours 4 F at 1.54 Å
N ×2 at 0.1615 0.2500 0.1547; neighbours 1 F at 1.32 Å
F ×4 at 0.7256 0.0342 0.4513; neighbours 1 Be at 1.54 Å, 1 Dy at 2.19 Å
F ×2 at 0.0415 0.2500 0.7151; neighbours 1 Be at 1.54 Å, 1 Dy at 2.18 Å
F ×2 at 0.5000 0.0000 0.0000; neighbours 2 Dy at 2.18 Å
F ×2 at 0.9717 0.2500 0.1607; neighbours 1 N at 1.32 Å
F ×2 at 0.6747 0.2500 0.7170; neighbours 1 Be at 1.54 Å, 1 Dy at 2.18 Å
Volume 134.7 Å³ per formula unit, formation energy -2.845 eV/atom

---

RbBeDyF6
Space group P2_1/m (No. 11), 18 atoms in the conventional cell
Cell: a = 6.395 Å, b = 5.861 Å, c = 7.144 Å, β = 113.55 °
Rb ×2 at 0.0808 0.2500 0.2164; neighbours 14 F at 2.81–3.62 Å
Dy ×2 at 0.3894 0.2500 0.8195; neighbours 8 F at 2.26–2.35 Å
Be ×2 at 0.7669 0.2500 0.5340; neighbours 4 F at 1.53–1.55 Å
F ×4 at 0.7616 0.4625 0.4040; neighbours 1 Be at 1.55 Å, 1 Dy at 2.26 Å, 2 Rb at 3.00–3.11 Å
F ×2 at 0.5649 0.2500 0.5971; neighbours 1 Be at 1.53 Å, 1 Dy at 2.28 Å, 3 Rb at 3.20–3.62 Å
F ×4 at 0.6794 0.4985 0.9691; neighbours 2 Dy at 2.26 Å, 2 Rb at 2.81–2.86 Å
F ×2 at 0.9928 0.2500 0.7285; neighbours 1 Be at 1.55 Å, 1 Dy at 2.35 Å, 3 Rb at 3.02–3.30 Å
Volume 122.7 Å³ per formula unit, formation energy -3.889 eV/atom